Crystal structures (calculated, ±0.03 eV/atom)

### LaOF
Space group F-43m (No. 216), 12 atoms in the conventional cell
Cell: a = 5.717 Å
La ×4 at 0.2500 0.2500 0.2500; neighbours 4 F at 2.48 Å, 4 O at 2.48 Å
O ×4 at 0.5000 0.5000 0.5000; neighbours 4 La at 2.48 Å
F ×4 at 0.0000 0.0000 0.0000; neighbours 4 La at 2.48 Å
Volume 46.7 Å³ per formula unit, formation energy -4.108 eV/atom
Same arrangement of atoms: CsRbN

### Ca2SnS4
Space group Pnma (No. 62), 28 atoms in the conventional cell
Cell: a = 10.874 Å, b = 8.446 Å, c = 7.229 Å
Ca ×8 at 0.8096 0.4954 0.3839; neighbours 7 S at 2.86–2.97 Å
Sn ×4 at 0.5275 0.7500 0.3972; neighbours 4 S at 2.39 Å
S ×4 at 0.6989 0.7500 0.6066; neighbours 1 Sn at 2.40 Å, 4 Ca at 2.88–2.94 Å
S ×4 at 0.3079 0.7500 0.3984; neighbours 1 Sn at 2.39 Å, 4 Ca at 2.90–2.97 Å
S ×8 at 0.5608 0.5084 0.2323; neighbours 1 Sn at 2.39 Å, 3 Ca at 2.86–2.92 Å
Volume 166.0 Å³ per formula unit, formation energy -1.600 eV/atom